Crystal structures (computed, from a machine-learned potential, ±0.05 eV/atom)

LiTaIr2
Space group Fm-3m (No. 225), 16 atoms in the conventional cell
Cell: a = 6.089 Å
Li ×4 at 0.5000 0.5000 0.5000; neighbours 8 Ir at 2.64 Å, 6 Ta at 3.04 Å
Ta ×4 at 0.5000 0.5000 0.0000; neighbours 8 Ir at 2.64 Å, 6 Li at 3.04 Å
Ir ×8 at 0.2500 0.2500 0.2500; neighbours 4 Ta at 2.64 Å, 4 Li at 2.64 Å, 6 Ir at 3.04 Å
Volume 56.4 Å³ per formula unit, formation energy -0.564 eV/atom

LiTb2Ir
Space group Fm-3m (No. 225), 16 atoms in the conventional cell
Cell: a = 6.923 Å
Li ×4 at 0.0000 0.0000 0.0000; neighbours 8 Tb at 3.00 Å
Tb ×8 at 0.2500 0.2500 0.2500; neighbours 4 Ir at 3.00 Å, 4 Li at 3.00 Å, 6 Tb at 3.46 Å
Ir ×4 at 0.5000 0.5000 0.5000; neighbours 8 Tb at 3.00 Å
Volume 83.0 Å³ per formula unit, formation energy -0.491 eV/atom

LiTiIr2
Space group Fm-3m (No. 225), 16 atoms in the conventional cell
Cell: a = 5.977 Å
Li ×4 at 0.5000 0.0000 0.5000; neighbours 8 Ir at 2.59 Å, 6 Ti at 2.99 Å
Ti ×4 at 0.0000 0.0000 0.5000; neighbours 8 Ir at 2.59 Å, 6 Li at 2.99 Å
Ir ×8 at 0.2500 0.2500 0.7500; neighbours 4 Ti at 2.59 Å, 4 Li at 2.59 Å, 6 Ir at 2.99 Å
Volume 53.4 Å³ per formula unit, formation energy -0.565 eV/atom

LiTi2Ir
Space group Fm-3m (No. 225), 16 atoms in the conventional cell
Cell: a = 6.186 Å
Li ×4 at 0.0000 0.0000 0.5000; neighbours 8 Ti at 2.68 Å, 6 Ir at 3.09 Å
Ti ×8 at 0.2500 0.7500 0.7500; neighbours 4 Li at 2.68 Å, 4 Ir at 2.68 Å, 6 Ti at 3.09 Å
Ir ×4 at 0.0000 0.0000 0.0000; neighbours 8 Ti at 2.68 Å, 6 Li at 3.09 Å
Volume 59.2 Å³ per formula unit, formation energy -0.439 eV/atom

LiYb2Ir
Space group Fm-3m (No. 225), 16 atoms in the conventional cell
Cell: a = 6.821 Å
Li ×4 at 0.0000 0.5000 0.5000; neighbours 8 Yb at 2.95 Å
Yb ×8 at 0.2500 0.7500 0.7500; neighbours 4 Ir at 2.95 Å, 4 Li at 2.95 Å, 6 Yb at 3.41 Å
Ir ×4 at 0.0000 0.0000 0.5000; neighbours 8 Yb at 2.95 Å
Volume 79.3 Å³ per formula unit, formation energy -0.300 eV/atom

LiZr2Ir
Space group Fm-3m (No. 225), 16 atoms in the conventional cell
Cell: a = 6.564 Å
Li ×4 at 0.0000 0.5000 0.5000; neighbours 8 Zr at 2.84 Å, 6 Ir at 3.28 Å
Zr ×8 at 0.7500 0.2500 0.7500; neighbours 4 Li at 2.84 Å, 4 Ir at 2.84 Å, 6 Zr at 3.28 Å
Ir ×4 at 0.5000 0.0000 0.0000; neighbours 8 Zr at 2.84 Å, 6 Li at 3.28 Å
Volume 70.7 Å³ per formula unit, formation energy -0.454 eV/atom

LiZrIr2
Space group Fm-3m (No. 225), 16 atoms in the conventional cell
Cell: a = 6.227 Å
Li ×4 at 0.5000 0.0000 0.0000; neighbours 8 Ir at 2.70 Å, 6 Zr at 3.11 Å
Zr ×4 at 0.5000 0.0000 0.5000; neighbours 8 Ir at 2.70 Å, 6 Li at 3.11 Å
Ir ×8 at 0.7500 0.7500 0.2500; neighbours 4 Zr at 2.70 Å, 4 Li at 2.70 Å, 6 Ir at 3.11 Å
Volume 60.4 Å³ per formula unit, formation energy -0.515 eV/atom

Lu5Ir2
Space group C2/c (No. 15), 28 atoms in the conventional cell
Cell: a = 15.083 Å, b = 6.329 Å, c = 7.110 Å, β = 96.95 °
Lu ×4 at 0.5000 0.0744 0.7500; neighbours 4 Ir at 2.81–2.86 Å, 10 Lu at 3.32–3.87 Å
Lu ×8 at 0.7214 0.9324 0.3177; neighbours 3 Ir at 2.80–2.92 Å, 11 Lu at 3.32–4.14 Å
Lu ×8 at 0.9097 0.8771 0.0792; neighbours 4 Ir at 2.71–3.91 Å, 12 Lu at 3.33–4.14 Å
Ir ×8 at 0.8913 0.7171 0.4265; neighbours 9 Lu at 2.71–3.91 Å
Volume 168.4 Å³ per formula unit, formation energy -0.662 eV/atom